# Crystal structures (computed, from a machine-learned potential, ±0.05 eV/atom)

TiCoSn
Space group F-43m (No. 216), 12 atoms in the conventional cell
Cell: a = 5.923 Å
Ti ×4 at 0.0000 0.0000 0.0000; neighbours 4 Co at 2.56 Å, 6 Sn at 2.96 Å
Co ×4 at 0.2500 0.2500 0.2500; neighbours 4 Sn at 2.56 Å, 4 Ti at 2.56 Å
Sn ×4 at 0.0000 0.5000 0.0000; neighbours 4 Co at 2.56 Å, 6 Ti at 2.96 Å
Volume 52.0 Å³ per formula unit, formation energy -0.362 eV/atom
Same arrangement of atoms: NbRhSi, MnCoTe, MnNiGe, VMnNi

TmCo2Sn
Space group Fm-3m (No. 225), 16 atoms in the conventional cell
Cell: a = 6.340 Å
Tm ×4 at 0.5000 0.0000 0.5000; neighbours 8 Co at 2.75 Å, 6 Sn at 3.17 Å, 12 Tm at 4.48 Å
Co ×8 at 0.7500 0.7500 0.7500; neighbours 4 Tm at 2.75 Å, 4 Sn at 2.75 Å, 6 Co at 3.17 Å
Sn ×4 at 0.5000 0.5000 0.5000; neighbours 8 Co at 2.75 Å, 6 Tm at 3.17 Å
Volume 63.7 Å³ per formula unit, formation energy -0.376 eV/atom
Same arrangement of atoms: HfFe2Al, TaFe2Ge, TbAu2Ga, HfRu2Si

Tm6Co2Sn
Space group Immm (No. 71), 36 atoms in the conventional cell
Cell: a = 9.184 Å, b = 9.383 Å, c = 9.860 Å
Tm ×8 at 0.5000 0.7081 0.7379; neighbours 2 Co at 2.68–3.10 Å, 2 Sn at 3.05–3.24 Å, 12 Tm at 3.31–4.69 Å
Tm ×8 at 0.7845 0.6856 0.5000; neighbours 3 Co at 2.87–3.01 Å, 2 Sn at 3.14–3.55 Å, 10 Tm at 3.40–3.96 Å
Tm ×8 at 0.3097 0.0000 0.3245; neighbours 3 Co at 2.70–2.85 Å, 10 Tm at 3.31–3.65 Å, 1 Sn at 3.33 Å
Co ×4 at 0.0000 0.3455 0.0000; neighbours 8 Tm at 2.68–3.01 Å, 1 Co at 2.90 Å, 1 Sn at 3.24 Å
Co ×4 at 0.5000 0.0000 0.1152; neighbours 1 Co at 2.27 Å, 8 Tm at 2.70–3.10 Å
Sn ×2 at 0.0000 0.0000 0.5000; neighbours 12 Tm at 3.24–3.55 Å
Sn ×2 at 0.5000 0.5000 0.5000; neighbours 8 Tm at 3.05–3.14 Å, 2 Co at 3.24 Å
Volume 212.4 Å³ per formula unit, formation energy -0.376 eV/atom